## Crystal structures (calculated, machine-learned potential, ±5 kJ/mol per atom)

Mg5Zn
Space group Cm (No. 8), 12 atoms in the conventional cell
Cell: a = 11.399 Å, b = 3.162 Å, c = 7.296 Å, β = 105.85 °
Mg ×2 at 0.9955 0.0000 0.0211
Mg ×2 at 0.6810 0.0000 0.3347
Mg ×2 at 0.5462 0.5000 0.5849
Mg ×2 at 0.8357 0.5000 0.6714
Mg ×2 at 0.7186 0.0000 0.9453
Zn ×2 at 0.8878 0.5000 0.2760
Volume 126.5 Å³ per formula unit, formation energy 3 kJ/mol

Sr4PbPt4O11
Space group P-1 (No. 2), 40 atoms in the conventional cell
Cell: a = 5.642 Å, b = 9.932 Å, c = 10.038 Å, α = 89.55 °, β = 89.78 °, γ = 89.91 °
Sr ×2 at 0.2492 0.1251 0.9523
Sr ×2 at 0.2489 0.0351 0.6053
Sr ×2 at 0.7515 0.6143 0.4820
Sr ×2 at 0.2502 0.4658 0.8733
Pt ×2 at 0.2491 0.3729 0.1845
Pt ×2 at 0.7498 0.2025 0.1067
Pt ×2 at 0.7487 0.2929 0.3548
Pt ×2 at 0.7505 0.8769 0.7228
Pb ×2 at 0.7171 0.2551 0.7298
O ×2 at 0.6727 0.7479 0.2647
O ×2 at 0.2523 0.6341 0.4630
O ×2 at 0.0030 0.3331 0.0443
O ×2 at 0.9949 0.4334 0.3115
O ×2 at 0.7523 0.0559 0.6346
O ×2 at 0.0086 0.9401 0.8485
O ×2 at 0.5015 0.6659 0.9553
O ×2 at 0.0123 0.1710 0.4170
O ×2 at 0.5122 0.8309 0.5843
O ×2 at 0.4945 0.9392 0.8510
O ×2 at 0.4994 0.5679 0.6884
Volume 281.2 Å³ per formula unit, formation energy −3410 kJ/mol

---

## Crystal structure (±3 kJ/mol per atom)

### Ga3AsTe3
Space group Cm (No. 8), 14 atoms in the conventional cell
Cell: a = 13.599 Å, b = 4.078 Å, c = 7.146 Å, β = 99.22 °
Ga ×2 at 0.5010 0.5000 0.0139; neighbours 1 As at 2.46 Å, 3 Te at 2.62–2.65 Å
Ga ×2 at 0.7494 0.0000 0.2644; neighbours 1 As at 2.48 Å, 3 Te at 2.53–2.66 Å
Ga ×2 at 0.5046 0.0000 0.4850; neighbours 2 As at 2.49 Å, 2 Te at 2.55–2.70 Å
Te ×2 at 0.6930 0.0000 0.5851; neighbours 2 Ga at 2.53–2.55 Å
Te ×2 at 0.9229 0.5000 0.8054; neighbours 3 Ga at 2.65–2.70 Å
Te ×2 at 0.6948 0.5000 0.0326; neighbours 3 Ga at 2.62–2.66 Å
As ×2 at 0.9343 0.0000 0.3136; neighbours 4 Ga at 2.46–2.49 Å
Volume 195.6 Å³ per formula unit, formation energy -274 kJ/mol